Mixtures of solids and their lowest-energy products at 0 K (computed, from a machine-learned potential)

5 PdO + 2 Ta → 5 Pd + Ta2O5
Formation energies (kJ/mol): PdO -112.9; Ta 0.0; Pd 0.0; Ta2O5 -2072.4.
ΔE = 5×(0.0) + 1×(-2072.4) − 5×(-112.9) − 2×(0.0) ≈ -1508 ± 20 kJ/mol

10 YBr3 + 6 Pr → 3 Pr2Br5 + 5 Y2Br3
Formation energies (kJ/mol): YBr3 -834; Pr 0; Pr2Br5 -1416; Y2Br3 -853.
ΔE = 3×(-1416) + 5×(-853) − 10×(-834) − 6×(0) = -173 ± 80 kJ/mol